# Crystal structure (computed, ±3 kJ/mol per atom)

KEuAsS4
Space group P2_1/m (No. 11), 14 atoms in the conventional cell
Cell: a = 6.732 Å, b = 6.666 Å, c = 8.603 Å, β = 107.14 °
K ×2 at 0.2724 0.2500 0.0658; neighbours 8 S at 3.24–3.47 Å
Eu ×2 at 0.7672 0.7500 0.4476; neighbours 8 S at 2.97–3.48 Å
As ×2 at 0.2083 0.7500 0.3059; neighbours 4 S at 2.15–2.16 Å
S ×2 at 0.6155 0.2500 0.4391; neighbours 1 As at 2.16 Å, 3 Eu at 3.01–3.48 Å, 1 K at 3.36 Å
S ×4 at 0.0019 0.4955 0.2610; neighbours 1 As at 2.15 Å, 2 Eu at 3.01–3.07 Å, 2 K at 3.26–3.34 Å
S ×2 at 0.4050 0.7500 0.1498; neighbours 1 As at 2.15 Å, 1 Eu at 2.97 Å, 3 K at 3.24–3.47 Å
Volume 184.5 Å³ per formula unit, formation energy -814 kJ/mol